## Relaxed crystal structures (calculated, from a machine-learned potential, ±1.2 kcal/mol per atom)

SmCrS3
Space group Pnma (No. 62), 20 atoms in the conventional cell
Cell: a = 7.628 Å, b = 3.728 Å, c = 12.856 Å
Sm ×4 at 0.5901 0.7500 0.3283; neighbours 9 S at 2.88–3.11 Å
Cr ×4 at 0.8404 0.7500 0.5524; neighbours 6 S at 2.36–2.44 Å
S ×4 at 0.9839 0.7500 0.3896; neighbours 3 Cr at 2.36–2.41 Å, 2 Sm at 2.92–3.11 Å
S ×4 at 0.8416 0.7500 0.9941; neighbours 2 Cr at 2.44 Å, 3 Sm at 2.88–2.97 Å
S ×4 at 0.8077 0.2500 0.2136; neighbours 1 Cr at 2.36 Å, 4 Sm at 2.90 Å
Volume 91.4 Å³ per formula unit, formation energy -193 kcal/mol

---

LiRuF6
Space group R-3 (No. 148), 24 atoms in the conventional cell
Cell: a = 4.966 Å, c = 13.385 Å
Li ×3 at 0.3333 0.6667 0.1667; neighbours 6 F at 2.00 Å
Ru ×3 at 0.6667 0.3333 0.3333; neighbours 6 F at 1.85 Å
F ×18 at 0.6352 0.0146 0.2533; neighbours 1 Ru at 1.85 Å, 1 Li at 2.00 Å
Volume 95.3 Å³ per formula unit, formation energy -385 kcal/mol
Same arrangement of atoms: MgBiF6, CoSnF6, CaPtF6, MgPbF6

---

Na2LiNi3O6
Space group P-1 (No. 2), 12 atoms in the conventional cell
Cell: a = 2.973 Å, b = 6.094 Å, c = 6.620 Å, α = 72.19 °, β = 78.05 °, γ = 86.43 °
Na ×2 at 0.6665 0.8312 0.6685; neighbours 6 O at 2.23–2.31 Å
Li ×1 at 0.0000 0.5000 0.0000; neighbours 6 O at 2.21 Å
Ni ×1 at 0.0000 0.0000 0.0000; neighbours 6 O at 1.88–2.19 Å
Ni ×2 at 0.6690 0.3363 0.6677; neighbours 6 O at 1.88–2.14 Å
O ×2 at 0.2034 0.5605 0.6437; neighbours 3 Ni at 1.88–2.11 Å, 1 Li at 2.23 Å, 2 Na at 2.24–2.28 Å
O ×2 at 0.8723 0.8929 0.3037; neighbours 3 Ni at 1.88–2.14 Å, 3 Na at 2.27–2.31 Å
O ×2 at 0.4555 0.7605 0.0261; neighbours 3 Ni at 1.89–2.19 Å, 2 Li at 2.21 Å, 1 Na at 2.23 Å
Volume 111.7 Å³ per formula unit, formation energy -397 kcal/mol

---

EuAg2
Space group Imma (No. 74), 12 atoms in the conventional cell
Cell: a = 4.770 Å, b = 7.481 Å, c = 8.164 Å
Eu ×4 at 0.5000 0.7500 0.5442; neighbours 12 Ag at 3.28–3.44 Å, 6 Eu at 3.81–4.77 Å
Ag ×8 at 0.5000 0.9466 0.1634; neighbours 4 Ag at 2.77–2.94 Å, 6 Eu at 3.28–3.44 Å
Volume 72.8 Å³ per formula unit, formation energy -18 kcal/mol

---

MgMn12O14F10
Space group P1 (No. 1), 37 atoms in the conventional cell
Cell: a = 4.692 Å, b = 5.479 Å, c = 15.958 Å, α = 99.08 °, β = 93.45 °, γ = 90.25 °
Mg ×1 at 0.5034 0.6153 0.0729; neighbours 3 F at 1.95–2.04 Å, 3 O at 1.96–2.15 Å
Mn ×1 at 0.0007 0.7679 0.4219; neighbours 3 O at 1.84–1.99 Å, 3 F at 2.03–2.13 Å
Mn ×1 at 0.9447 0.0055 0.2541; neighbours 3 F at 2.08–2.37 Å, 3 O at 2.08–2.27 Å
Mn ×1 at 0.9908 0.9155 0.0355; neighbours 3 O at 1.82–1.86 Å, 3 F at 2.05–2.46 Å
Mn ×1 at 0.9869 0.9117 0.7323; neighbours 4 O at 1.84–2.12 Å, 2 F at 1.95–2.23 Å
Mn ×1 at 0.0023 0.1630 0.5780; neighbours 4 O at 1.85–2.11 Å, 2 F at 1.99–2.20 Å
Mn ×1 at 0.0021 0.3010 0.9008; neighbours 2 O at 2.08–2.11 Å, 4 F at 2.10–2.41 Å
Mn ×1 at 0.5145 0.6418 0.5923; neighbours 4 O at 1.81–1.95 Å, 2 F at 1.95–1.97 Å, 1 Mn at 2.77 Å
Mn ×1 at 0.5299 0.7903 0.8933; neighbours 3 O at 1.84–1.91 Å, 3 F at 2.00–2.41 Å
Mn ×1 at 0.4644 0.5323 0.2831; neighbours 4 O at 1.90 Å, 1 F at 2.11 Å, 1 Mn at 2.68 Å
Mn ×1 at 0.4369 0.1725 0.1476; neighbours 3 O at 1.81–1.87 Å, 2 F at 2.04–2.14 Å, 1 Mn at 2.68 Å
Mn ×1 at 0.4881 0.2702 0.4334; neighbours 3 O at 1.90–1.99 Å, 3 F at 1.96–2.14 Å
Mn ×1 at 0.5573 0.4285 0.7388; neighbours 4 O at 1.80–2.00 Å, 2 F at 1.98–2.00 Å, 1 Mn at 2.77 Å
O ×1 at 0.7802 0.7472 0.3215; neighbours 3 Mn at 1.84–2.08 Å
O ×1 at 0.7888 0.9114 0.6295; neighbours 3 Mn at 1.84–2.01 Å
O ×1 at 0.7856 0.0290 0.9496; neighbours 3 Mn at 1.82–2.08 Å
O ×1 at 0.7333 0.9533 0.1207; neighbours 3 Mn at 1.86–2.27 Å, 1 Mg at 2.15 Å
O ×1 at 0.8009 0.0676 0.4749; neighbours 3 Mn at 1.85–1.99 Å
O ×1 at 0.7781 0.1971 0.7817; neighbours 3 Mn at 1.83–2.11 Å
O ×1 at 0.6200 0.4682 0.1739; neighbours 2 Mn at 1.81–1.91 Å, 1 Mg at 1.96 Å
O ×1 at 0.7482 0.4368 0.6446; neighbours 3 Mn at 1.80–2.11 Å
O ×1 at 0.7658 0.6815 0.8020; neighbours 3 Mn at 1.82–2.11 Å
O ×1 at 0.3005 0.7799 0.9824; neighbours 2 Mn at 1.83 Å, 1 Mg at 2.02 Å
O ×1 at 0.1909 0.2957 0.2267; neighbours 3 Mn at 1.82–2.08 Å
O ×1 at 0.2790 0.5198 0.3854; neighbours 3 Mn at 1.91–1.94 Å
O ×1 at 0.2989 0.3579 0.5354; neighbours 3 Mn at 1.90–1.97 Å
O ×1 at 0.3151 0.6710 0.6872; neighbours 3 Mn at 1.81–2.12 Å
F ×1 at 0.7039 0.2542 0.3316; neighbours 3 Mn at 1.96–2.11 Å
F ×1 at 0.7495 0.5738 0.4952; neighbours 3 Mn at 1.95–2.14 Å
F ×1 at 0.7858 0.5508 0.9873; neighbours 1 Mg at 1.95 Å, 3 Mn at 2.10–2.41 Å
F ×1 at 0.3284 0.4766 0.8400; neighbours 3 Mn at 1.98–2.16 Å
F ×1 at 0.2273 0.8415 0.1405; neighbours 1 Mg at 2.03 Å, 3 Mn at 2.04–2.37 Å
F ×1 at 0.2632 0.8448 0.5290; neighbours 3 Mn at 1.97–2.20 Å
F ×1 at 0.2565 0.9902 0.3571; neighbours 3 Mn at 2.06–2.15 Å
F ×1 at 0.2616 0.3019 0.0358; neighbours 1 Mg at 2.04 Å, 3 Mn at 2.14–2.46 Å
F ×1 at 0.2372 0.9939 0.8348; neighbours 3 Mn at 1.95–2.18 Å
F ×1 at 0.2598 0.1833 0.6824; neighbours 3 Mn at 1.99–2.23 Å
Volume 404.4 Å³ per formula unit, formation energy -1920 kcal/mol

---

K4Al2Nb11O20F
Space group I4/mmm (No. 139), 76 atoms in the conventional cell
Cell: a = 8.762 Å, c = 12.578 Å
K ×8 at 0.0000 0.3102 0.5000; neighbours 1 F at 2.72 Å, 10 O at 2.89–3.01 Å
Nb ×16 at 0.3384 0.6616 0.3378; neighbours 5 O at 2.04–2.15 Å, 4 Nb at 2.79–2.86 Å
Nb ×2 at 0.0000 0.0000 0.0000; neighbours 4 O at 2.11 Å, 8 Nb at 2.86 Å
Nb ×4 at 0.5000 0.5000 0.1831; neighbours 4 O at 2.05 Å, 1 F at 2.30 Å, 4 Nb at 2.79 Å
Al ×4 at 0.0000 0.5000 0.2500; neighbours 4 O at 1.77 Å
O ×16 at 0.1653 0.8347 0.3257; neighbours 3 Nb at 2.05–2.15 Å, 2 K at 2.92 Å
O ×16 at 0.6609 0.0000 0.1648; neighbours 1 Al at 1.77 Å, 2 Nb at 2.10 Å, 2 K at 3.01 Å
O ×8 at 0.3298 0.3298 0.5000; neighbours 3 Nb at 2.04–2.11 Å, 2 K at 2.89 Å
F ×2 at 0.0000 0.0000 0.5000; neighbours 2 Nb at 2.30 Å, 4 K at 2.72 Å
Volume 482.8 Å³ per formula unit, formation energy -2343 kcal/mol

---

Mg2Fe3WS8
Space group R-3m (No. 166), 42 atoms in the conventional cell
Cell: a = 7.239 Å, c = 17.781 Å
Mg ×6 at 0.6667 0.3333 0.4652; neighbours 4 S at 2.37–2.41 Å
Fe ×9 at 0.6667 0.8333 0.3333; neighbours 6 S at 2.41–2.50 Å
W ×3 at 0.0000 0.0000 0.5000; neighbours 6 S at 2.42 Å
S ×18 at 0.3068 0.1534 0.4170; neighbours 1 Mg at 2.41 Å, 1 W at 2.42 Å, 2 Fe at 2.50 Å
S ×6 at 0.3333 0.6667 0.4013; neighbours 1 Mg at 2.37 Å, 3 Fe at 2.41 Å
Volume 269.0 Å³ per formula unit, formation energy -235 kcal/mol
Same arrangement of atoms: Mg2LaV3S8, Mg2Mn3VS8, Mg2Ti3VS8, Mg2Sm3VS8

---

Mo3WTe4Se2S2
Space group P3m1 (No. 156), 12 atoms in the conventional cell
Cell: a = 3.355 Å, c = 35.567 Å
Te ×1 at 0.6667 0.3333 0.0464; neighbours 3 Mo at 2.69 Å
Te ×1 at 0.6667 0.3333 0.4131; neighbours 3 Mo at 2.69 Å
Te ×1 at 0.6667 0.3333 0.1511; neighbours 3 Mo at 2.69 Å
Te ×1 at 0.6667 0.3333 0.5179; neighbours 3 Mo at 2.69 Å
Mo ×1 at 0.3333 0.6667 0.0987; neighbours 6 Te at 2.69 Å, 6 Mo at 3.36 Å
Mo ×1 at 0.3333 0.6667 0.4655; neighbours 6 Te at 2.69 Å, 6 Mo at 3.36 Å
Mo ×1 at 0.6667 0.3333 0.2826; neighbours 6 S at 2.45 Å
W ×1 at 0.6667 0.3333 0.6562; neighbours 6 Se at 2.54 Å
Se ×1 at 0.3333 0.6667 0.7024; neighbours 3 W at 2.54 Å
Se ×1 at 0.3333 0.6667 0.6099; neighbours 3 W at 2.54 Å
S ×1 at 0.3333 0.6667 0.3247; neighbours 3 Mo at 2.45 Å
S ×1 at 0.3333 0.6667 0.2404; neighbours 3 Mo at 2.45 Å
Volume 346.8 Å³ per formula unit, formation energy -135 kcal/mol